# Crystal structures (computed, machine-learned potential, ±5 kJ/mol per atom)

### MgSiN2
Space group I-42d (No. 122), 16 atoms in the conventional cell
Cell: a = 4.589 Å, c = 7.970 Å
Mg ×4 at 0.5000 0.0000 0.2500; neighbours 4 N at 2.09 Å
Si ×4 at 0.5000 0.5000 0.5000; neighbours 4 N at 1.75 Å
N ×8 at 0.1878 0.2500 0.1250; neighbours 2 Si at 1.75 Å, 2 Mg at 2.09 Å
Volume 42.0 Å³ per formula unit, formation energy -505 kJ/mol

---

### Mg4SiN4
Space group Pnna (No. 52), 36 atoms in the conventional cell
Cell: a = 5.149 Å, b = 10.041 Å, c = 8.308 Å
Mg ×8 at 0.1417 0.3704 0.6067; neighbours 4 N at 2.03–2.45 Å
Mg ×4 at 0.7500 0.5000 0.0577; neighbours 4 N at 2.08–2.27 Å
Mg ×4 at 0.6837 0.2500 0.7500; neighbours 4 N at 1.99–2.11 Å
Si ×4 at 0.7500 0.5000 0.7387; neighbours 4 N at 1.75 Å
N ×8 at 0.5296 0.4028 0.6300; neighbours 1 Si at 1.75 Å, 4 Mg at 1.99–2.45 Å
N ×8 at 0.9422 0.1108 0.6481; neighbours 1 Si at 1.76 Å, 4 Mg at 2.08–2.29 Å
Volume 107.4 Å³ per formula unit, formation energy -786 kJ/mol

# Crystal structures (±0.05 eV/atom)

### Mg5Si2N6
Space group C2/c (No. 15), 52 atoms in the conventional cell
Cell: a = 9.335 Å, b = 5.233 Å, c = 11.910 Å, β = 95.08 °
Mg ×4 at 0.5000 0.8850 0.7500
Mg ×8 at 0.5956 0.2567 0.0227
Mg ×8 at 0.6456 0.4186 0.7181
Si ×8 at 0.7858 0.1409 0.5849
N ×8 at 0.6665 0.0347 0.6751
N ×8 at 0.7687 0.4726 0.5528
N ×8 at 0.9572 0.0576 0.6291
Volume 144.9 Å³ per formula unit, formation energy −1.025 eV/atom

---

### MgSn2N2
Space group C2 (No. 5), 10 atoms in the conventional cell
Cell: a = 4.671 Å, b = 4.771 Å, c = 7.680 Å, β = 97.66 °
Mg ×2 at 0.5000 0.9870 0.5000
Sn ×4 at 0.8863 0.0237 0.1742
N ×4 at 0.2847 0.7328 0.6633
Volume 84.8 Å³ per formula unit, formation energy −0.117 eV/atom

---

### MgSnN2
Space group Pna2_1 (No. 33), 16 atoms in the conventional cell
Cell: a = 5.888 Å, b = 6.855 Å, c = 5.453 Å
Mg ×4 at 0.0831 0.3755 0.9927
Sn ×4 at 0.0830 0.8743 0.9958
N ×4 at 0.0784 0.8783 0.3746
N ×4 at 0.0857 0.3720 0.3778
Volume 55.0 Å³ per formula unit, formation energy −0.487 eV/atom

---

### Mg4SnN4
Space group P-1 (No. 2), 18 atoms in the conventional cell
Cell: a = 5.523 Å, b = 5.561 Å, c = 8.336 Å, α = 70.87 °, β = 83.19 °, γ = 68.45 °
Mg ×2 at 0.2768 0.1686 0.2169
Mg ×2 at 0.2476 0.7564 0.9987
Mg ×2 at 0.2640 0.9407 0.5729
Mg ×2 at 0.7392 0.4886 0.5811
Sn ×2 at 0.2711 0.3840 0.7821
N ×2 at 0.0026 0.6995 0.6030
N ×2 at 0.1544 0.1610 0.9975
N ×2 at 0.5015 0.5921 0.8037
N ×2 at 0.5073 0.8115 0.3845
Volume 112.5 Å³ per formula unit, formation energy −0.657 eV/atom